Relaxed crystal structures (computed, from a machine-learned potential, ±0.03 eV per atom)

### Na4MgCu4O8
Space group P-1 (No. 2), 17 atoms in the conventional cell
Cell: a = 5.579 Å, b = 5.643 Å, c = 6.953 Å, α = 103.44 °, β = 95.22 °, γ = 101.11 °
Na ×1 at 0.5000 0.0000 0.5000
Na ×2 at 0.6031 0.8026 0.9031
Na ×1 at 0.5000 0.5000 0.5000
Mg ×1 at 0.0000 0.5000 0.0000
Cu ×2 at 0.0501 0.6915 0.7132
Cu ×2 at 0.0581 0.1790 0.6912
O ×2 at 0.2851 0.9795 0.7672
O ×2 at 0.1872 0.5882 0.2845
O ×2 at 0.2565 0.5183 0.8172
O ×2 at 0.1720 0.1444 0.3735
Volume 206.8 Å³ per formula unit, formation energy -20.90 eV per formula unit

---

### Na2MgCu2O4
Space group C2/m (No. 12), 18 atoms in the conventional cell
Cell: a = 11.991 Å, b = 3.155 Å, c = 7.520 Å, β = 116.15 °
Na ×4 at 0.2168 0.5000 0.3048
Mg ×2 at 0.5000 0.0000 0.5000
Cu ×4 at 0.4947 0.5000 0.1605
O ×4 at 0.5878 0.5000 0.4350
O ×4 at 0.1276 0.0000 0.0819
Volume 127.7 Å³ per formula unit, formation energy -11.57 eV per formula unit